# Crystal structures (calculated, ±0.9 kcal/mol per atom)

### CuCr2S4
Space group P2/c (No. 13), 28 atoms in the conventional cell
Cell: a = 6.941 Å, b = 5.887 Å, c = 12.116 Å, β = 106.73 °
Cr ×4; neighbours 6 S at 2.36–2.43 Å
Cr ×2; neighbours 6 S at 2.39–2.43 Å
Cr ×2; neighbours 6 S at 2.36–2.38 Å
Cu ×2; neighbours 4 S at 2.31 Å
Cu ×2; neighbours 4 S at 2.31 Å
S ×4; neighbours 1 Cu at 2.31 Å, 3 Cr at 2.37–2.43 Å
S ×4; neighbours 1 Cu at 2.31 Å, 3 Cr at 2.36–2.39 Å
S ×4; neighbours 1 Cu at 2.31 Å, 3 Cr at 2.36–2.40 Å
S ×4; neighbours 1 Cu at 2.31 Å, 3 Cr at 2.36–2.43 Å
Volume 118.5 Å³ per formula unit, formation energy -109 kcal/mol

### Cd3V4P6O24
Space group P-1 (No. 2), 37 atoms in the conventional cell
Cell: a = 6.438 Å, b = 8.626 Å, c = 8.814 Å, α = 90.30 °, β = 107.96 °, γ = 106.82 °
V ×2; neighbours 6 O at 1.90–2.12 Å
V ×2; neighbours 6 O at 1.91–2.07 Å
Cd ×2; neighbours 6 O at 2.22–2.33 Å
Cd ×1; neighbours 6 O at 2.20–2.45 Å
P ×2; neighbours 4 O at 1.52–1.56 Å
P ×2; neighbours 4 O at 1.52–1.56 Å
P ×2; neighbours 4 O at 1.51–1.58 Å
O ×2; neighbours 1 P at 1.52 Å, 1 V at 1.99 Å
O ×2; neighbours 1 P at 1.54 Å, 1 V at 2.05 Å, 1 Cd at 2.31 Å
O ×2; neighbours 1 P at 1.56 Å, 1 V at 1.99 Å, 1 Cd at 2.30 Å
O ×2; neighbours 1 P at 1.54 Å, 1 V at 1.98 Å, 1 Cd at 2.26 Å
O ×2; neighbours 1 P at 1.52 Å, 1 V at 1.90 Å
O ×2; neighbours 1 P at 1.52 Å, 1 V at 1.91 Å
O ×2; neighbours 1 P at 1.52 Å, 1 V at 2.04 Å, 1 Cd at 2.33 Å
O ×2; neighbours 1 P at 1.55 Å, 1 V at 2.05 Å, 1 Cd at 2.26 Å
O ×2; neighbours 1 P at 1.52 Å, 2 Cd at 2.20–2.22 Å
O ×2; neighbours 1 P at 1.51 Å, 2 Cd at 2.29–2.45 Å
O ×2; neighbours 1 P at 1.56 Å, 2 V at 2.07–2.12 Å
O ×2; neighbours 1 P at 1.58 Å, 2 V at 2.05–2.07 Å
Volume 443.2 Å³ per formula unit, formation energy -2093 kcal/mol

### FeU8S17
Space group C2/m (No. 12), 52 atoms in the conventional cell
Cell: a = 13.253 Å, b = 8.360 Å, c = 10.417 Å, β = 101.41 °
U ×4; neighbours 8 S at 2.73–2.83 Å
U ×8; neighbours 8 S at 2.73–2.93 Å
U ×4; neighbours 8 S at 2.69–3.02 Å
Fe ×2; neighbours 6 S at 2.36–2.47 Å
S ×4; neighbours 4 U at 2.83–3.02 Å
S ×8; neighbours 1 Fe at 2.47 Å, 3 U at 2.69–2.88 Å
S ×4; neighbours 4 U at 2.74–2.84 Å
S ×8; neighbours 4 U at 2.76–2.83 Å
S ×4; neighbours 4 U at 2.77–2.81 Å
S ×4; neighbours 1 Fe at 2.36 Å, 3 U at 2.73 Å
S ×2; neighbours 6 U at 2.83–2.93 Å
Volume 565.6 Å³ per formula unit, formation energy -1046 kcal/mol

### MgTi2V2O6
Space group R-3 (No. 148), 33 atoms in the conventional cell
Cell: a = 5.130 Å, c = 14.757 Å
Mg ×3; neighbours 6 O at 2.04 Å
Ti ×6; neighbours 6 O at 2.01–2.12 Å, 1 V at 2.49 Å
V ×6; neighbours 6 O at 2.13–2.15 Å, 1 Ti at 2.49 Å
O ×18; neighbours 2 Ti at 2.01–2.12 Å, 1 Mg at 2.04 Å, 2 V at 2.13–2.15 Å
Volume 112.1 Å³ per formula unit, formation energy -676 kcal/mol

### MgFe2W2Cl2O8
Space group C2/m (No. 12), 30 atoms in the conventional cell
Cell: a = 9.747 Å, b = 10.438 Å, c = 4.982 Å, β = 91.73 °
Mg ×2; neighbours 4 O at 2.05 Å, 2 Cl at 2.54 Å
Fe ×4; neighbours 4 O at 2.01–2.24 Å, 2 Cl at 2.38–2.64 Å
W ×4; neighbours 4 O at 1.75–1.81 Å
Cl ×4; neighbours 2 Fe at 2.38–2.64 Å, 1 Mg at 2.54 Å
O ×8; neighbours 1 W at 1.81 Å, 1 Mg at 2.05 Å, 1 Fe at 2.24 Å
O ×8; neighbours 1 W at 1.75 Å, 1 Fe at 2.01 Å
Volume 253.3 Å³ per formula unit, formation energy -659 kcal/mol

### La2Zr2SiS5O24
Space group P1 (No. 1), 102 atoms in the conventional cell
Cell: a = 8.985 Å, b = 9.172 Å, c = 22.085 Å, α = 88.07 °, β = 87.30 °, γ = 60.98 °
La: neighbours 6 to 8 O at 2.15–2.97 Å
Zr: neighbours 6 O at 1.89–2.32 Å
Si: neighbours 4 O at 1.59–1.65 Å
S: neighbours 4 O at 1.44–1.51 Å
O: neighbours 0 to 1 S at 1.44–1.51 Å, 0 to 2 La at 2.15–2.97 Å, 0 to 1 Zr at 1.89–2.32 Å, 0 to 1 Si at 1.59–1.65 Å
Volume 529.9 Å³ per formula unit, formation energy -1937 kcal/mol

# Crystal structure (±0.03 eV/atom)

### Mo2TeSe2S
Space group P3m1 (No. 156), 12 atoms in the conventional cell
Cell: a = 3.298 Å, c = 35.674 Å
Te ×1 at 0.3333 0.6667 0.3341
Te ×1 at 0.3333 0.6667 0.2283
Mo ×1 at 0.3333 0.6667 0.0966
Mo ×1 at 0.3333 0.6667 0.4723
Mo ×1 at 0.6667 0.3333 0.2812
Mo ×1 at 0.6667 0.3333 0.6528
Se ×1 at 0.3333 0.6667 0.6993
Se ×1 at 0.6667 0.3333 0.4258
Se ×1 at 0.6667 0.3333 0.5188
Se ×1 at 0.3333 0.6667 0.6064
S ×1 at 0.6667 0.3333 0.0541
S ×1 at 0.6667 0.3333 0.1391
Volume 168.0 Å³ per formula unit, formation energy -0.644 eV/atom